## Isostructural XLaFeO4, X = Ca, Sr and Ba, I4mm (No. 107) (calculated, ±0.03 eV/atom)

compound  a (Å)  c (Å)   formation energy (eV/atom)
CaLaFeO4  3.816  12.372  -2.912
SrLaFeO4  3.855  12.591  -2.923
BaLaFeO4  3.921  12.879  -2.862

## Isostructural BaLu2G4, G = O, S and Se, Pnma (No. 62) (±0.03 eV per atom)

| compound | a (Å) | b (Å) | c (Å) | energy of formation (eV per formula unit) |
| --- | --- | --- | --- | --- |
| BaLu2O4 | 10.253 | 3.371 | 11.906 | -25.84 |
| BaLu2S4 | 12.065 | 3.943 | 14.240 | -17.28 |
| BaLu2Se4 | 12.570 | 4.096 | 14.842 | -15.89 |